Coordination of Ta by N alone, 144 crystal sites (computed, from a machine-learned potential)

neighbours  share
3           6%
4           26%
5           6%
6           57%
7           3%
8           2%

---

Lowest-energy products of mixtures of solids, 0 K

Ta3N5 + ErN: no products of lower energy found
CeSe2 + Sc2Se3: no products of lower energy found

---

Crystal structure (±5 kJ/mol per atom)

NaTa3N5
Space group Cmcm (No. 63), 36 atoms in the conventional cell
Cell: a = 4.033 Å, b = 10.114 Å, c = 10.282 Å
Na ×4 at 0.0000 0.4965 0.2500
Ta ×8 at 0.5000 0.3577 0.0482
Ta ×4 at 0.0000 0.2033 0.2500
N ×8 at 0.5000 0.1785 0.5793
N ×8 at 0.0000 0.0458 0.3787
N ×4 at 0.5000 0.2486 0.2500
Volume 104.9 Å³ per formula unit, formation energy −867 kJ/mol

---

Lowest-energy products of mixtures of solids, 0 K

Ta3N5 + 5 Er → 3 Ta + 5 ErN   -1074 ± 110 kJ/mol
GaBr3 + CeBr3: no products of lower energy found